Crystal structures (calculated, from a machine-learned potential, ±0.05 eV/atom)

### NiH16Cl2O16
Space group P2_1/c (No. 14), 70 atoms in the conventional cell
Cell: a = 6.468 Å, b = 12.952 Å, c = 9.071 Å, β = 112.14 °
Ni ×2; neighbours 6 O at 2.02–2.06 Å
H ×4; neighbours 1 O at 0.97 Å
H ×4; neighbours 1 O at 0.97 Å
H ×4; neighbours 1 O at 0.97 Å
H ×4; neighbours 1 O at 0.96 Å
H ×4; neighbours 1 O at 0.96 Å
H ×4; neighbours 1 O at 0.97 Å
H ×4; neighbours 1 O at 0.96 Å
H ×4; neighbours 1 O at 0.98 Å
Cl ×4; neighbours 4 O at 1.42–1.45 Å
O ×4; neighbours 2 H at 0.97 Å, 1 Ni at 2.06 Å
O ×4; neighbours 1 Cl at 1.45 Å
O ×4; neighbours 1 Cl at 1.44 Å
O ×4; neighbours 2 H at 0.97 Å, 1 Ni at 2.05 Å
O ×4; neighbours 1 Cl at 1.45 Å
O ×4; neighbours 2 H at 0.96 Å
O ×4; neighbours 2 H at 0.96 Å, 1 Ni at 2.02 Å
O ×4; neighbours 1 Cl at 1.42 Å
Volume 352.0 Å³ per formula unit, formation energy -0.843 eV/atom

---

### KFeF4
Space group Pnma (No. 62), 48 atoms in the conventional cell
Cell: a = 12.139 Å, b = 7.546 Å, c = 7.726 Å
K ×4; neighbours 9 F at 2.67–3.08 Å
K ×4; neighbours 7 F at 2.62–2.81 Å
Fe ×8; neighbours 6 F at 1.87–1.96 Å
F ×8; neighbours 2 Fe at 1.96 Å, 1 K at 3.08 Å
F ×8; neighbours 1 Fe at 1.87 Å, 3 K at 2.62–2.67 Å
F ×8; neighbours 1 Fe at 1.87 Å, 3 K at 2.62–2.70 Å
F ×4; neighbours 2 Fe at 1.96 Å, 1 K at 2.91 Å
F ×4; neighbours 2 Fe at 1.96 Å, 1 K at 2.81 Å
Volume 88.5 Å³ per formula unit, formation energy -2.811 eV/atom


Crystal structures (±1.2 kcal/mol per atom)

### CrAl3
Space group I4/mmm (No. 139), 8 atoms in the conventional cell
Cell: a = 3.769 Å, c = 8.079 Å
Al ×4 at 0.5000 0.0000 0.7500; neighbours 8 Al at 2.67–2.76 Å, 4 Cr at 2.76 Å
Al ×2 at 0.0000 0.0000 0.5000; neighbours 4 Cr at 2.67 Å, 8 Al at 2.76 Å
Cr ×2 at 0.0000 0.0000 0.0000; neighbours 12 Al at 2.67–2.76 Å
Volume 57.4 Å³ per formula unit, formation energy -12 kcal/mol
Same arrangement of atoms: Rb3Y, Mg3Zn, YbEr3, Mg3Tl

### CoMn5N4
Space group P2_1/m (No. 11), 20 atoms in the conventional cell
Cell: a = 4.776 Å, b = 5.855 Å, c = 7.356 Å, β = 96.45 °
Mn ×4 at 0.7380 0.5103 0.9044; neighbours 3 N at 1.90–2.01 Å, 4 Mn at 2.66–2.81 Å
Mn ×4 at 0.7531 0.5191 0.5441; neighbours 4 N at 1.93–1.96 Å, 5 Mn at 2.44–2.78 Å, 1 Co at 2.71 Å
Mn ×2 at 0.2118 0.7500 0.7633; neighbours 4 N at 1.99–2.16 Å, 2 Mn at 2.78 Å
Co ×2 at 0.2025 0.2500 0.7699; neighbours 4 N at 1.97–2.07 Å, 2 Mn at 2.71 Å
N ×4 at 0.4558 0.0072 0.7003; neighbours 4 Mn at 1.90–1.99 Å, 1 Co at 1.97 Å
N ×2 at 0.0085 0.7500 0.0105; neighbours 1 Co at 2.00 Å, 5 Mn at 2.00–2.16 Å
N ×2 at 0.0231 0.7500 0.4880; neighbours 5 Mn at 1.93–2.12 Å, 1 Co at 2.07 Å
Volume 102.2 Å³ per formula unit, formation energy -34 kcal/mol

### Gd3AuO6
Space group P-1 (No. 2), 10 atoms in the conventional cell
Cell: a = 3.643 Å, b = 5.566 Å, c = 7.022 Å, α = 90.47 °, β = 103.01 °, γ = 91.10 °
Gd ×2 at 0.6117 0.5293 0.7663; neighbours 7 O at 2.24–2.54 Å
Gd ×1 at 0.0000 0.0000 0.5000; neighbours 8 O at 2.31–3.14 Å
Au ×1 at 0.0000 0.0000 0.0000; neighbours 4 O at 1.99–2.01 Å
O ×2 at 0.8387 0.6939 0.1114; neighbours 1 Au at 2.01 Å, 4 Gd at 2.36–3.14 Å
O ×2 at 0.5187 0.2556 0.5243; neighbours 4 Gd at 2.24–2.33 Å
O ×2 at 0.1295 0.7953 0.7919; neighbours 1 Au at 1.99 Å, 3 Gd at 2.31–2.36 Å
Volume 138.7 Å³ per formula unit, formation energy -685 kcal/mol

### MnV3P6O24
Space group P1 (No. 1), 34 atoms in the conventional cell
Cell: a = 8.178 Å, b = 8.194 Å, c = 8.511 Å, α = 61.34 °, β = 61.30 °, γ = 60.11 °
Mn ×1 at 0.8540 0.8557 0.4354; neighbours 6 O at 1.86–1.89 Å
V ×1 at 0.1469 0.1384 0.5718; neighbours 6 O at 1.84–1.93 Å
V ×1 at 0.3633 0.3661 0.9122; neighbours 6 O at 1.79–1.90 Å
V ×1 at 0.6379 0.6319 0.0940; neighbours 6 O at 1.78–1.92 Å
P ×1 at 0.7490 0.4755 0.7494; neighbours 4 O at 1.50–1.56 Å
P ×1 at 0.0288 0.7484 0.7476; neighbours 4 O at 1.51–1.55 Å
P ×1 at 0.4781 0.0307 0.7473; neighbours 4 O at 1.50–1.54 Å
P ×1 at 0.5302 0.9701 0.2538; neighbours 4 O at 1.51–1.56 Å
P ×1 at 0.9713 0.2431 0.2523; neighbours 4 O at 1.51–1.56 Å
P ×1 at 0.2447 0.5330 0.2524; neighbours 4 O at 1.51–1.56 Å
O ×1 at 0.3051 0.5053 0.0634; neighbours 1 P at 1.54 Å, 1 V at 1.86 Å
O ×1 at 0.4942 0.1307 0.0712; neighbours 1 P at 1.52 Å, 1 V at 1.88 Å
O ×1 at 0.9527 0.3209 0.7128; neighbours 1 P at 1.50 Å, 1 V at 1.93 Å
O ×1 at 0.1250 0.3096 0.0685; neighbours 1 P at 1.52 Å, 1 V at 1.90 Å
O ×1 at 0.5968 0.4023 0.7662; neighbours 1 P at 1.56 Å, 1 V at 1.79 Å
O ×1 at 0.7204 0.6746 0.5918; neighbours 1 P at 1.53 Å, 1 Mn at 1.87 Å
O ×1 at 0.0125 0.9498 0.7254; neighbours 1 P at 1.51 Å, 1 V at 1.92 Å
O ×1 at 0.2353 0.5958 0.7651; neighbours 1 P at 1.55 Å, 1 V at 1.80 Å
O ×1 at 0.4008 0.2353 0.7684; neighbours 1 P at 1.54 Å, 1 V at 1.82 Å
O ×1 at 0.3381 0.9719 0.4169; neighbours 1 P at 1.52 Å, 1 V at 1.91 Å
O ×1 at 0.6890 0.9868 0.2831; neighbours 1 P at 1.51 Å, 1 Mn at 1.89 Å
O ×1 at 0.9878 0.2557 0.4169; neighbours 1 P at 1.52 Å, 1 V at 1.88 Å
O ×1 at 0.0204 0.7306 0.5813; neighbours 1 P at 1.53 Å, 1 Mn at 1.86 Å
O ×1 at 0.3165 0.0236 0.7090; neighbours 1 P at 1.54 Å, 1 V at 1.84 Å
O ×1 at 0.6713 0.0236 0.5821; neighbours 1 P at 1.53 Å, 1 Mn at 1.87 Å
O ×1 at 0.6084 0.7662 0.2257; neighbours 1 P at 1.56 Å, 1 V at 1.78 Å
O ×1 at 0.7627 0.3980 0.2380; neighbours 1 P at 1.56 Å, 1 V at 1.79 Å
O ×1 at 0.9869 0.0410 0.2763; neighbours 1 P at 1.51 Å, 1 Mn at 1.89 Å
O ×1 at 0.2716 0.3354 0.4063; neighbours 1 P at 1.51 Å, 1 V at 1.93 Å
O ×1 at 0.3970 0.6084 0.2320; neighbours 1 P at 1.56 Å, 1 V at 1.80 Å
O ×1 at 0.8746 0.6808 0.9311; neighbours 1 P at 1.52 Å, 1 V at 1.87 Å
O ×1 at 0.0381 0.6883 0.2838; neighbours 1 P at 1.52 Å, 1 Mn at 1.89 Å
O ×1 at 0.5057 0.8719 0.9298; neighbours 1 P at 1.50 Å, 1 V at 1.92 Å
O ×1 at 0.6850 0.5004 0.9388; neighbours 1 P at 1.52 Å, 1 V at 1.88 Å
Volume 411.5 Å³ per formula unit, formation energy -1816 kcal/mol